Relaxed crystal structures (calculated, from a machine-learned potential, ±0.05 eV/atom)

### OsOF4
Space group P2_12_12_1 (No. 19), 48 atoms in the conventional cell
Cell: a = 5.470 Å, b = 9.503 Å, c = 12.570 Å
Os ×4 at 0.6487 0.9869 0.4848
Os ×4 at 0.8913 0.2711 0.2946
O ×4 at 0.0874 0.4250 0.9731
O ×4 at 0.8551 0.6845 0.2326
F ×4 at 0.6000 0.6084 0.0530
F ×4 at 0.6065 0.0844 0.6286
F ×4 at 0.3673 0.4037 0.1483
F ×4 at 0.1630 0.3403 0.7739
F ×4 at 0.1188 0.8958 0.3191
F ×4 at 0.6466 0.8482 0.9274
F ×4 at 0.1473 0.1275 0.6391
F ×4 at 0.0681 0.1476 0.0352
Volume 81.7 Å³ per formula unit, formation energy -1.514 eV/atom

---

### Ca7Au3
Space group Pbca (No. 61), 80 atoms in the conventional cell
Cell: a = 6.680 Å, b = 20.602 Å, c = 17.949 Å
Ca ×8 at 0.5442 0.7835 0.8145
Ca ×8 at 0.5544 0.9701 0.8111
Ca ×8 at 0.0453 0.8751 0.8746
Ca ×8 at 0.2508 0.6264 0.7882
Ca ×8 at 0.2298 0.7170 0.9785
Ca ×8 at 0.2488 0.5278 0.9786
Ca ×8 at 0.7445 0.6271 0.9175
Au ×8 at 0.4661 0.8812 0.9400
Au ×8 at 0.9661 0.7318 0.8405
Au ×8 at 0.5279 0.5198 0.8450
Volume 308.8 Å³ per formula unit, formation energy -0.475 eV/atom

---

### MgMn8Si10O30
Space group P1 (No. 1), 49 atoms in the conventional cell
Cell: a = 6.665 Å, b = 7.392 Å, c = 11.847 Å, α = 106.05 °, β = 94.15 °, γ = 94.72 °
Mg ×1 at 0.6638 0.0442 0.7021
Mn ×1 at 0.0376 0.1044 0.1686
Mn ×1 at 0.1161 0.3297 0.4507
Mn ×1 at 0.7854 0.2714 0.9754
Mn ×1 at 0.2598 0.7357 0.0333
Mn ×1 at 0.8074 0.4857 0.2684
Mn ×1 at 0.9782 0.8845 0.8542
Mn ×1 at 0.8560 0.6908 0.5526
Mn ×1 at 0.1852 0.5166 0.7339
Si ×1 at 0.2952 0.5353 0.2568
Si ×1 at 0.4940 0.1923 0.1233
Si ×1 at 0.8312 0.9352 0.3481
Si ×1 at 0.1444 0.0841 0.6561
Si ×1 at 0.7836 0.7303 0.0818
Si ×1 at 0.5204 0.7815 0.8697
Si ×1 at 0.2515 0.2696 0.9172
Si ×1 at 0.6129 0.2621 0.4691
Si ×1 at 0.7067 0.4471 0.7348
Si ×1 at 0.3542 0.7435 0.5213
O ×1 at 0.2690 0.9500 0.5619
O ×1 at 0.8734 0.7536 0.3912
O ×1 at 0.0989 0.3987 0.2680
O ×1 at 0.2607 0.6461 0.1605
O ×1 at 0.2823 0.8076 0.8796
O ×1 at 0.2940 0.1593 0.7807
O ×1 at 0.6309 0.2836 0.6121
O ×1 at 0.9484 0.9638 0.6826
O ×1 at 0.0936 0.2630 0.6126
O ×1 at 0.3955 0.3122 0.4330
O ×1 at 0.0622 0.1637 0.9590
O ×1 at 0.7491 0.8654 0.2090
O ×1 at 0.8066 0.3965 0.4442
O ×1 at 0.8919 0.6002 0.7309
O ×1 at 0.0264 0.0854 0.3502
O ×1 at 0.9691 0.8241 0.0281
O ×1 at 0.1827 0.5933 0.5522
O ×1 at 0.5719 0.7797 0.5950
O ×1 at 0.8090 0.5278 0.0969
O ×1 at 0.4524 0.2483 0.9974
O ×1 at 0.5819 0.7372 0.9950
O ×1 at 0.2161 0.4829 0.9173
O ×1 at 0.5157 0.5754 0.7690
O ×1 at 0.7462 0.3117 0.8152
O ×1 at 0.6555 0.0444 0.4163
O ×1 at 0.6674 0.9460 0.8483
O ×1 at 0.3734 0.6852 0.3819
O ×1 at 0.4768 0.3952 0.2234
O ×1 at 0.7335 0.1775 0.1322
O ×1 at 0.3320 0.0226 0.1277
Volume 556.3 Å³ per formula unit, formation energy -2.791 eV/atom

---

### TlVO3
Space group Pbcm (No. 57), 20 atoms in the conventional cell
Cell: a = 5.123 Å, b = 11.082 Å, c = 5.757 Å
Tl ×4 at 0.0791 0.0965 0.2500
V ×4 at 0.5394 0.3333 0.2500
O ×4 at 0.5793 0.7500 0.0000
O ×4 at 0.4245 0.4713 0.2500
O ×4 at 0.1385 0.8399 0.2500
Volume 81.7 Å³ per formula unit, formation energy -1.952 eV/atom

---

### MgPrMn2O6
Space group Pmn2_1 (No. 31), 20 atoms in the conventional cell
Cell: a = 7.475 Å, b = 5.356 Å, c = 5.206 Å
Pr ×2 at 0.5000 0.2096 0.0089
Mg ×2 at 0.5000 0.6909 0.4762
Mn ×4 at 0.7486 0.7486 0.0000
O ×2 at 0.0000 0.7068 0.0766
O ×4 at 0.6978 0.4749 0.2227
O ×4 at 0.3059 0.9470 0.3082
O ×2 at 0.0000 0.2297 0.3761
Volume 104.2 Å³ per formula unit, formation energy -2.627 eV/atom

---

### Mg6CdFeO8
Space group P4/mmm (No. 123), 16 atoms in the conventional cell
Cell: a = 4.295 Å, c = 8.574 Å
Mg ×1 at 0.5000 0.5000 0.5000
Mg ×1 at 0.0000 0.0000 0.5000
Mg ×4 at 0.5000 0.0000 0.2568
Cd ×1 at 0.0000 0.0000 0.0000
Fe ×1 at 0.5000 0.5000 0.0000
O ×2 at 0.5000 0.5000 0.2548
O ×2 at 0.0000 0.0000 0.2656
O ×2 at 0.5000 0.0000 0.0000
O ×2 at 0.5000 0.0000 0.5000
Volume 158.2 Å³ per formula unit, formation energy -2.616 eV/atom
Same arrangement of atoms: Mg6YCrO8, Mg6CrTiO8, SrMg6HfO8, Mg6ZnCrO8

---

### Tl2CuH12S2O14
Space group P2_1/c (No. 14), 62 atoms in the conventional cell
Cell: a = 6.171 Å, b = 12.206 Å, c = 9.187 Å, β = 105.26 °
Tl ×4 at 0.6522 0.3521 0.8779
Cu ×2 at 0.0000 0.5000 0.5000
H ×4 at 0.6846 0.6411 0.4681
H ×4 at 0.6683 0.5585 0.5955
H ×4 at 0.0742 0.3979 0.7879
H ×4 at 0.9161 0.3785 0.2645
H ×4 at 0.6849 0.4107 0.2984
H ×4 at 0.9976 0.8061 0.8325
S ×4 at 0.7276 0.8656 0.3936
O ×4 at 0.1576 0.6084 0.6548
O ×4 at 0.9687 0.1189 0.1908
O ×4 at 0.7095 0.9358 0.9996
O ×4 at 0.0532 0.3337 0.1306
O ×4 at 0.3979 0.4334 0.2356
O ×4 at 0.2397 0.4310 0.9680
O ×4 at 0.5944 0.7668 0.4026
Volume 333.8 Å³ per formula unit, formation energy -1.241 eV/atom

---

### InRe4H8NO20
Space group P1 (No. 1), 68 atoms in the conventional cell
Cell: a = 6.088 Å, b = 11.805 Å, c = 12.051 Å, α = 90.77 °, β = 100.62 °, γ = 91.97 °
In: neighbours 7 to 8 O at 2.12–2.66 Å
Re: neighbours 4 to 6 O at 1.70–2.68 Å
H: neighbours 1 O at 0.97–0.99 Å
N: neighbours 1 O at 1.15–1.27 Å
O: neighbours 0 to 2 Re at 1.70–2.68 Å, 0 to 1 In at 2.12–2.66 Å, 0 to 1 N at 1.15–1.27 Å, 0 to 2 H at 0.97–0.99 Å
Volume 425.3 Å³ per formula unit, formation energy -1.237 eV/atom

* * *

### MgMn5O8
Space group P1 (No. 1), 14 atoms in the conventional cell
Cell: a = 5.058 Å, b = 5.941 Å, c = 6.068 Å, α = 61.96 °, β = 80.88 °, γ = 86.21 °
Mg ×1 at 0.9613 0.2984 0.2808
Mn ×1 at 0.4897 0.4736 0.0240
Mn ×1 at 0.9256 0.0276 0.9554
Mn ×1 at 0.0116 0.6807 0.7578
Mn ×1 at 0.4711 0.4610 0.5482
Mn ×1 at 0.4878 0.9801 0.5206
O ×1 at 0.7138 0.1753 0.6153
O ×1 at 0.6855 0.5985 0.6867
O ×1 at 0.2495 0.8587 0.8308
O ×1 at 0.2090 0.3395 0.9348
O ×1 at 0.7840 0.6299 0.0713
O ×1 at 0.7067 0.1124 0.2072
O ×1 at 0.2984 0.3553 0.3597
O ×1 at 0.2559 0.7694 0.4576
Volume 158.9 Å³ per formula unit, formation energy −2.106 eV/atom

### Ba3Mn2N4
Space group Pnna (No. 52), 36 atoms in the conventional cell
Cell: a = 6.141 Å, b = 10.207 Å, c = 10.002 Å
Ba ×8 at 0.6127 0.1599 0.4152
Ba ×4 at 0.7500 0.5000 0.4024
Mn ×4 at 0.7500 0.5000 0.7353
Mn ×4 at 0.6454 0.2500 0.7500
N ×8 at 0.8528 0.3620 0.6339
N ×8 at 0.5250 0.4161 0.8311
Volume 156.7 Å³ per formula unit, formation energy −0.630 eV/atom

### Hf2N2O
Space group Pnma (No. 62), 20 atoms in the conventional cell
Cell: a = 8.462 Å, b = 3.084 Å, c = 8.376 Å
Hf ×4 at 0.5042 0.2500 0.6788
Hf ×4 at 0.6820 0.2500 0.0021
N ×4 at 0.5481 0.7500 0.8662
N ×4 at 0.6245 0.2500 0.4451
O ×4 at 0.7242 0.7500 0.1897
Volume 54.7 Å³ per formula unit, formation energy −2.312 eV/atom